## Crystal structure (calculated, ±0.7 kcal/mol per atom)

Zn4Co5Te3O18
Space group C2/c (No. 15), 120 atoms in the conventional cell
Cell: a = 14.717 Å, b = 8.771 Å, c = 10.338 Å, β = 94.20 °
Zn ×8 at 0.2028 0.1392 0.4262; neighbours 4 O at 1.90–1.99 Å
Zn ×8 at 0.5241 0.8467 0.5475; neighbours 5 O at 1.91–2.20 Å
Co ×8 at 0.6423 0.6459 0.7668; neighbours 6 O at 1.95–2.46 Å
Co ×8 at 0.3361 0.7950 0.4454; neighbours 6 O at 1.98–2.35 Å
Co ×4 at 0.5000 0.3119 0.7500; neighbours 6 O at 2.04–2.16 Å
Te ×8 at 0.6629 0.0021 0.8026; neighbours 6 O at 1.90–1.96 Å
Te ×4 at 0.5000 0.5000 0.5000; neighbours 6 O at 1.90–1.93 Å
O ×8 at 0.7418 0.1498 0.8923; neighbours 1 Te at 1.93 Å, 2 Zn at 1.98–1.99 Å, 1 Co at 2.46 Å
O ×8 at 0.5742 0.6602 0.9349; neighbours 1 Te at 1.93 Å, 2 Co at 2.07–2.11 Å, 1 Zn at 2.20 Å
O ×8 at 0.5957 0.8442 0.2071; neighbours 1 Te at 1.90 Å, 2 Co at 1.98–2.04 Å
O ×8 at 0.9301 0.0123 0.3383; neighbours 1 Te at 1.90 Å, 2 Co at 2.02–2.10 Å
O ×8 at 0.5831 0.0101 0.4415; neighbours 1 Te at 1.92 Å, 2 Zn at 2.03 Å, 1 Co at 2.35 Å
O ×8 at 0.5722 0.3345 0.9384; neighbours 1 Te at 1.93 Å, 2 Zn at 1.95–2.10 Å, 1 Co at 2.16 Å
O ×8 at 0.2511 0.9755 0.3316; neighbours 1 Zn at 1.90 Å, 1 Te at 1.96 Å, 2 Co at 2.00–2.29 Å
O ×8 at 0.6017 0.8459 0.7036; neighbours 1 Te at 1.90 Å, 1 Zn at 1.91 Å, 1 Co at 1.95 Å
O ×8 at 0.7275 0.8377 0.8885; neighbours 1 Te at 1.91 Å, 3 Co at 2.03–2.40 Å
Volume 332.7 Å³ per formula unit, formation energy -997 kcal/mol